## Crystal structures (computed, machine-learned potential, ±0.05 eV per atom)

GaSe
Space group P6_3/mmc (No. 194), 8 atoms in the conventional cell
Cell: a = 3.748 Å, c = 15.979 Å
Ga ×4; neighbours 1 Ga at 2.44 Å, 3 Se at 2.45 Å
Se ×4; neighbours 3 Ga at 2.45 Å
Volume 48.6 Å³ per formula unit, formation energy -1.42 eV per formula unit
Same arrangement of atoms: InSe, GaTe, GaS

---

Ba2La2O5
Space group Pnma (No. 62), 36 atoms in the conventional cell
Cell: a = 6.562 Å, b = 17.093 Å, c = 6.564 Å
Ba ×8; neighbours 6 O at 2.63–2.99 Å
La ×4; neighbours 6 O at 2.40–2.50 Å
La ×4; neighbours 4 O at 2.25–2.37 Å
O ×8; neighbours 2 La at 2.25–2.50 Å, 2 Ba at 2.63–2.75 Å
O ×4; neighbours 2 La at 2.32–2.37 Å, 2 Ba at 2.71 Å
O ×8; neighbours 2 La at 2.40 Å, 3 Ba at 2.63–2.99 Å
Volume 184.1 Å³ per formula unit, formation energy -29.28 eV per formula unit

---

In7SiN6
Space group Pbcn (No. 60), 56 atoms in the conventional cell
Cell: a = 10.342 Å, b = 7.296 Å, c = 12.052 Å
In ×8; neighbours 3 N at 2.19–2.27 Å, 1 In at 2.81 Å
In ×8; neighbours 3 N at 2.14–2.25 Å, 1 In at 2.81 Å
In ×8; neighbours 3 N at 2.11–2.40 Å, 1 In at 2.83 Å
In ×4; neighbours 2 N at 2.26 Å, 2 In at 2.83 Å
Si ×4; neighbours 4 N at 1.74–1.79 Å
N ×8; neighbours 1 Si at 1.74 Å, 3 In at 2.22–2.40 Å
N ×8; neighbours 4 In at 2.11–2.20 Å
N ×8; neighbours 1 Si at 1.79 Å, 3 In at 2.25–2.27 Å
Volume 227.3 Å³ per formula unit, formation energy 2.59 eV per formula unit

* * *

## Crystal structures (±1.2 kcal/mol per atom)

RbMnH4Cl3O2
Space group P-1 (No. 2), 22 atoms in the conventional cell
Cell: a = 6.528 Å, b = 6.964 Å, c = 8.937 Å, α = 91.81 °, β = 108.75 °, γ = 113.61 °
Rb ×2 at 0.2329 0.9206 0.1792; neighbours 8 Cl at 3.26–3.54 Å, 2 O at 3.38–3.49 Å
Mn ×2 at 0.9920 0.3292 0.3287; neighbours 2 O at 2.17 Å, 4 Cl at 2.48–2.62 Å
H ×2 at 0.6055 0.7284 0.4892; neighbours 1 O at 0.97 Å
H ×2 at 0.7857 0.8295 0.4041; neighbours 1 O at 0.97 Å
H ×2 at 0.6301 0.4631 0.1924; neighbours 1 O at 0.97 Å
H ×2 at 0.7484 0.4773 0.0652; neighbours 1 O at 0.97 Å
Cl ×2 at 0.2627 0.7121 0.5031; neighbours 2 Mn at 2.52–2.62 Å, 2 Rb at 3.26–3.50 Å
Cl ×2 at 0.7457 0.9587 0.1761; neighbours 1 Mn at 2.48 Å, 3 Rb at 3.26–3.34 Å
Cl ×2 at 0.2501 0.4190 0.1626; neighbours 1 Mn at 2.50 Å, 3 Rb at 3.44–3.54 Å
O ×2 at 0.7734 0.7803 0.5030; neighbours 2 H at 0.97 Å, 1 Mn at 2.17 Å, 1 Rb at 3.49 Å
O ×2 at 0.7711 0.4648 0.1767; neighbours 2 H at 0.97 Å, 1 Mn at 2.18 Å, 1 Rb at 3.38 Å
Volume 173.2 Å³ per formula unit, formation energy −385 kcal/mol

Hg7SnAs4I6
Space group P2_13 (No. 198), 72 atoms in the conventional cell
Cell: a = 13.070 Å
Sn ×4 at 0.2665 0.2665 0.2665; neighbours 6 I at 2.94–3.55 Å
Hg ×12 at 0.8186 0.5953 0.5767; neighbours 2 As at 2.52 Å, 3 I at 3.10–3.42 Å
Hg ×12 at 0.5681 0.0021 0.2489; neighbours 2 As at 2.51 Å, 4 I at 3.30–3.54 Å
Hg ×4 at 0.0378 0.9622 0.4622; neighbours 2 As at 2.47 Å
As ×4 at 0.4644 0.9644 0.5356; neighbours 1 As at 2.41 Å, 3 Hg at 2.53 Å
As ×4 at 0.5715 0.9285 0.0715; neighbours 4 Hg at 2.47–2.51 Å
As ×4 at 0.5709 0.0709 0.4291; neighbours 1 As at 2.41 Å, 3 Hg at 2.52 Å
As ×4 at 0.3532 0.1468 0.8532; neighbours 4 Hg at 2.47–2.52 Å
I ×12 at 0.0242 0.2396 0.8190; neighbours 4 Hg at 3.10–3.54 Å, 1 Sn at 3.55 Å
I ×12 at 0.2917 0.6874 0.5540; neighbours 1 Sn at 2.94 Å, 3 Hg at 3.33–3.45 Å
Volume 558.1 Å³ per formula unit, formation energy −106 kcal/mol

FeTa3S6
Space group P6_322 (No. 182), 20 atoms in the conventional cell
Cell: a = 5.729 Å, c = 12.265 Å
Ta ×2 at 0.0000 0.0000 0.0000; neighbours 6 S at 2.46 Å
Ta ×4 at 0.6667 0.3333 0.0010; neighbours 6 S at 2.46–2.50 Å
Fe ×2 at 0.6667 0.3333 0.7500; neighbours 6 S at 2.44 Å
S ×12 at 0.3294 0.9966 0.6279; neighbours 1 Fe at 2.44 Å, 3 Ta at 2.46–2.50 Å
Volume 174.3 Å³ per formula unit, formation energy −269 kcal/mol

Li9Co5Mn2O16
Space group P2 (No. 3), 32 atoms in the conventional cell
Cell: a = 4.857 Å, b = 11.266 Å, c = 4.937 Å, β = 108.75 °
Li ×1 at 0.0000 0.8612 0.5000; neighbours 6 O at 1.98–2.19 Å
Li ×1 at 0.5000 0.7331 0.5000; neighbours 6 O at 1.97–2.29 Å
Li ×1 at 0.0000 0.6241 0.5000; neighbours 6 O at 2.07–2.14 Å
Li ×1 at 0.5000 0.5061 0.5000; neighbours 6 O at 1.95–2.16 Å
Li ×1 at 0.0000 0.3835 0.5000; neighbours 6 O at 2.04–2.17 Å
Li ×1 at 0.5000 0.2583 0.5000; neighbours 6 O at 2.02–2.14 Å
Li ×1 at 0.0000 0.1322 0.5000; neighbours 6 O at 2.04–2.12 Å
Li ×1 at 0.5000 0.0012 0.5000; neighbours 6 O at 1.99–2.09 Å
Li ×1 at 0.0000 0.7404 0.0000; neighbours 6 O at 1.94–2.12 Å
Mn ×1 at 0.0000 0.9994 0.0000; neighbours 6 O at 1.86–1.94 Å
Mn ×1 at 0.5000 0.8688 0.0000; neighbours 6 O at 1.82–2.00 Å
Co ×1 at 0.5000 0.6248 0.0000; neighbours 6 O at 1.92–1.94 Å
Co ×1 at 0.0000 0.5013 0.0000; neighbours 6 O at 1.89–1.95 Å
Co ×1 at 0.5000 0.3757 0.0000; neighbours 6 O at 1.90–1.93 Å
Co ×1 at 0.0000 0.2516 0.0000; neighbours 6 O at 1.89–1.93 Å
Co ×1 at 0.5000 0.1265 0.0000; neighbours 6 O at 1.90–1.94 Å
O ×2 at 0.2551 0.0012 0.7779; neighbours 2 Mn at 1.90–2.00 Å, 1 Co at 1.94 Å, 3 Li at 2.09–2.19 Å
O ×2 at 0.7523 0.8861 0.7754; neighbours 2 Mn at 1.86–1.91 Å, 4 Li at 1.99–2.29 Å
O ×2 at 0.2798 0.7539 0.7703; neighbours 1 Mn at 1.82 Å, 1 Co at 1.94 Å, 4 Li at 1.97–2.14 Å
O ×2 at 0.7525 0.6176 0.7712; neighbours 2 Co at 1.89–1.92 Å, 4 Li at 1.94–2.07 Å
O ×2 at 0.2634 0.4992 0.7843; neighbours 3 Co at 1.90–1.92 Å, 3 Li at 2.04–2.11 Å
O ×2 at 0.7618 0.3729 0.7810; neighbours 3 Co at 1.89–1.95 Å, 3 Li at 2.02–2.16 Å
O ×2 at 0.2623 0.2491 0.7829; neighbours 3 Co at 1.90–1.93 Å, 3 Li at 2.04–2.17 Å
O ×2 at 0.7600 0.1259 0.7791; neighbours 2 Co at 1.92–1.93 Å, 1 Mn at 1.94 Å, 3 Li at 2.07–2.14 Å
Volume 255.8 Å³ per formula unit, formation energy −1408 kcal/mol

KTl2CrF6
Space group Fm-3m (No. 225), 40 atoms in the conventional cell
Cell: a = 8.758 Å
K ×4 at 0.0000 0.0000 0.0000; neighbours 6 F at 2.48 Å
Tl ×8 at 0.7500 0.2500 0.2500
Cr ×4 at 0.5000 0.5000 0.5000; neighbours 6 F at 1.90 Å
F ×24 at 0.7171 0.0000 0.0000; neighbours 1 Cr at 1.90 Å, 1 K at 2.48 Å
Volume 168.0 Å³ per formula unit, formation energy −589 kcal/mol

Rb2KInF6
Space group Fm-3m (No. 225), 40 atoms in the conventional cell
Cell: a = 9.053 Å
K ×4 at 0.0000 0.0000 0.0000; neighbours 6 F at 2.47 Å
Rb ×8 at 0.7500 0.2500 0.7500; neighbours 12 F at 3.21 Å
In ×4 at 0.5000 0.0000 0.0000; neighbours 6 F at 2.05 Å
F ×24 at 0.7269 0.0000 0.0000; neighbours 1 In at 2.05 Å, 1 K at 2.47 Å, 4 Rb at 3.21 Å
Volume 185.5 Å³ per formula unit, formation energy −684 kcal/mol

Mn2V2O7
Space group C2/m (No. 12), 22 atoms in the conventional cell
Cell: a = 6.725 Å, b = 8.667 Å, c = 4.941 Å, β = 103.45 °
Mn ×4 at 0.0000 0.8096 0.5000; neighbours 6 O at 2.11–2.28 Å
V ×4 at 0.7350 0.0000 0.9046; neighbours 5 O at 1.70–2.61 Å
O ×2 at 0.0000 0.5000 0.0000; neighbours 2 V at 1.75 Å
O ×8 at 0.2643 0.1626 0.2876; neighbours 1 V at 1.70 Å, 2 Mn at 2.11–2.28 Å
O ×4 at 0.0915 0.0000 0.7790; neighbours 2 V at 1.72–2.61 Å, 2 Mn at 2.15 Å
Volume 140.1 Å³ per formula unit, formation energy −593 kcal/mol

CsLi3Br4
Space group Pmc2_1 (No. 26), 16 atoms in the conventional cell
Cell: a = 4.972 Å, b = 10.800 Å, c = 8.543 Å
Cs ×2 at 0.5000 0.5499 0.1404; neighbours 7 Br at 3.45–3.71 Å
Li ×2 at 0.0000 0.2184 0.1098; neighbours 4 Br at 2.52–2.72 Å
Li ×2 at 0.0000 0.1532 0.4774; neighbours 5 Br at 2.49–2.91 Å
Li ×2 at 0.5000 0.0428 0.8076; neighbours 5 Br at 2.60–2.74 Å
Br ×2 at 0.5000 0.7606 0.4839; neighbours 3 Li at 2.60–2.72 Å, 2 Cs at 3.61–3.71 Å
Br ×2 at 0.0000 0.9880 0.7467; neighbours 5 Li at 2.49–2.91 Å
Br ×2 at 0.5000 0.1445 0.5244; neighbours 4 Li at 2.52–2.74 Å, 1 Cs at 3.45 Å
Br ×2 at 0.0000 0.3757 0.3389; neighbours 2 Li at 2.59–2.68 Å, 4 Cs at 3.55–3.67 Å
Volume 229.4 Å³ per formula unit, formation energy −333 kcal/mol